# Relaxed crystal structures (computed, from a machine-learned potential, ±3 kJ/mol per atom)

### MgMo4Te4Se2S2
Space group Cm (No. 8), 26 atoms in the conventional cell
Cell: a = 5.824 Å, b = 3.363 Å, c = 40.612 Å, β = 92.82 °
Mg ×2; neighbours 1 S at 2.64 Å, 1 Te at 3.10 Å
Te ×2; neighbours 3 Mo at 2.69 Å, 1 Mg at 3.10 Å
Te ×2; neighbours 3 Mo at 2.69 Å
Te ×2; neighbours 3 Mo at 2.69 Å
Te ×2; neighbours 3 Mo at 2.69 Å
Mo ×2; neighbours 6 Se at 2.54 Å
Mo ×2; neighbours 6 S at 2.45 Å
Mo ×2; neighbours 6 Te at 2.69 Å, 6 Mo at 3.36 Å
Mo ×2; neighbours 6 Te at 2.69 Å, 6 Mo at 3.36 Å
Se ×2; neighbours 3 Mo at 2.54 Å
Se ×2; neighbours 3 Mo at 2.54 Å
S ×2; neighbours 3 Mo at 2.45 Å, 1 Mg at 2.64 Å
S ×2; neighbours 3 Mo at 2.45 Å
Volume 397.2 Å³ per formula unit, formation energy -593 kJ/mol

---

### MgMo3Te2Se2S2
Space group P3m1 (No. 156), 10 atoms in the conventional cell
Cell: a = 3.313 Å, c = 22.154 Å
Mg ×1; neighbours 1 S at 2.66 Å, 1 Te at 3.10 Å
Te ×1; neighbours 3 Mo at 2.69 Å
Te ×1; neighbours 3 Mo at 2.68 Å, 1 Mg at 3.10 Å
Mo ×1; neighbours 6 S at 2.43 Å
Mo ×1; neighbours 6 Te at 2.68 Å, 6 Mo at 3.31 Å
Mo ×1; neighbours 6 Se at 2.53 Å
Se ×1; neighbours 3 Mo at 2.53 Å
Se ×1; neighbours 3 Mo at 2.53 Å
S ×1; neighbours 3 Mo at 2.43 Å, 1 Mg at 2.66 Å
S ×1; neighbours 3 Mo at 2.43 Å
Volume 210.5 Å³ per formula unit, formation energy -539 kJ/mol

---

### MgMo4Te4Se2S2
Space group P3m1 (No. 156), 13 atoms in the conventional cell
Cell: a = 3.373 Å, c = 38.446 Å
Mg ×1; neighbours 1 Se at 2.81 Å, 3 S at 2.86 Å
Te ×1; neighbours 3 Mo at 2.69 Å
Te ×1; neighbours 3 Mo at 2.69 Å
Te ×1; neighbours 3 Mo at 2.69 Å
Te ×1; neighbours 3 Mo at 2.69 Å
Mo ×1; neighbours 6 Se at 2.54 Å
Mo ×1; neighbours 6 Te at 2.69 Å, 6 Mo at 3.37 Å
Mo ×1; neighbours 6 S at 2.45–2.48 Å
Mo ×1; neighbours 6 Te at 2.69 Å, 6 Mo at 3.37 Å
Se ×1; neighbours 3 Mo at 2.54 Å
Se ×1; neighbours 3 Mo at 2.55 Å, 1 Mg at 2.81 Å
S ×1; neighbours 3 Mo at 2.45 Å
S ×1; neighbours 3 Mo at 2.48 Å, 3 Mg at 2.86 Å
Volume 378.8 Å³ per formula unit, formation energy -585 kJ/mol

---

### MgMo3WTe4Se2S2
Space group Cm (No. 8), 26 atoms in the conventional cell
Cell: a = 5.816 Å, b = 3.359 Å, c = 39.976 Å, β = 92.84 °
Mg ×2; neighbours 1 S at 2.70 Å, 1 Se at 2.82 Å
Te ×2; neighbours 3 Mo at 2.69 Å
Te ×2; neighbours 3 Mo at 2.69 Å
Te ×2; neighbours 3 Mo at 2.69 Å
Te ×2; neighbours 3 Mo at 2.69 Å
Mo ×2; neighbours 6 Te at 2.69 Å, 6 Mo at 3.36 Å
Mo ×2; neighbours 6 Se at 2.54 Å
Mo ×2; neighbours 6 Te at 2.69 Å, 6 Mo at 3.36 Å
W ×2; neighbours 6 S at 2.45 Å
Se ×2; neighbours 3 Mo at 2.54 Å, 1 Mg at 2.82 Å
Se ×2; neighbours 3 Mo at 2.54 Å
S ×2; neighbours 3 W at 2.45 Å, 1 Mg at 2.70 Å
S ×2; neighbours 3 W at 2.45 Å
Volume 390.1 Å³ per formula unit, formation energy -567 kJ/mol